## Crystal structure (computed, ±0.03 eV per atom)

Tl2SnSe3
Space group Pnma (No. 62), 48 atoms in the conventional cell
Cell: a = 7.976 Å, b = 21.175 Å, c = 8.089 Å
Tl ×8 at 0.1892 0.3311 0.9901
Tl ×8 at 0.7693 0.5091 0.9619
Sn ×8 at 0.6889 0.3345 0.0057
Se ×8 at 0.5209 0.0919 0.8263
Se ×8 at 0.6136 0.6052 0.6866
Se ×4 at 0.8516 0.2500 0.8354
Se ×4 at 0.5210 0.2500 0.1650
Volume 170.8 Å³ per formula unit, formation energy -2.56 eV per formula unit

## Crystal structures (±0.04 eV per atom)

SrSe
Space group Fm-3m (No. 225), 8 atoms in the conventional cell
Cell: a = 6.217 Å
Sr ×4 at 0.0000 0.5000 0.5000; neighbours 6 Se at 3.11 Å
Se ×4 at 0.5000 0.5000 0.5000; neighbours 6 Sr at 3.11 Å
Volume 60.1 Å³ per formula unit, formation energy -4.76 eV per formula unit

---

SrTh2Se5
Space group P2_1/c (No. 14), 32 atoms in the conventional cell
Cell: a = 8.721 Å, b = 7.864 Å, c = 12.467 Å, β = 90.16 °
Sr ×4 at 0.5063 0.0390 0.8270; neighbours 9 Se at 3.08–3.97 Å
Th ×4 at 0.2522 0.4249 0.0094; neighbours 8 Se at 2.83–3.85 Å
Th ×4 at 0.0020 0.4792 0.3208; neighbours 8 Se at 2.96–3.12 Å
Se ×4 at 0.9568 0.1626 0.6003; neighbours 4 Th at 2.90–3.00 Å
Se ×4 at 0.7755 0.1728 0.3143; neighbours 3 Th at 2.95–3.12 Å, 2 Sr at 3.27–3.45 Å
Se ×4 at 0.2232 0.4587 0.5011; neighbours 3 Th at 2.96–3.03 Å, 2 Sr at 3.24–3.29 Å
Se ×4 at 0.7633 0.8036 0.7179; neighbours 4 Th at 2.98–3.85 Å, 2 Sr at 3.19–3.21 Å
Se ×4 at 0.5430 0.1751 0.5882; neighbours 2 Th at 2.83–2.92 Å, 3 Sr at 3.08–3.97 Å
Volume 213.7 Å³ per formula unit, formation energy -17.02 eV per formula unit